## Crystal structure (calculated, ±0.03 eV/atom)

Cu3BiSe2ClO8
Space group Pmmn (No. 59), 30 atoms in the conventional cell, origin choice 2
Cell: a = 6.324 Å, b = 9.614 Å, c = 7.199 Å
Cu ×4 at 0.5000 0.5000 0.5000; neighbours 4 O at 1.92–1.96 Å
Cu ×2 at 0.2500 0.2500 0.7083; neighbours 4 O at 1.94 Å
Bi ×2 at 0.2500 0.2500 0.2584; neighbours 8 O at 2.23–2.80 Å
Se ×4 at 0.2500 0.9430 0.8910; neighbours 3 O at 1.68–1.70 Å
Cl ×2 at 0.2500 0.7500 0.3535
O ×4 at 0.2500 0.3860 0.5090; neighbours 3 Cu at 1.92–1.94 Å, 1 Bi at 2.23 Å
O ×8 at 0.4591 0.9167 0.7460; neighbours 1 Se at 1.70 Å, 1 Cu at 1.96 Å, 1 Bi at 2.44 Å
O ×4 at 0.2500 0.3833 0.9127; neighbours 1 Se at 1.68 Å, 1 Cu at 1.95 Å, 1 Bi at 2.80 Å
Volume 218.8 Å³ per formula unit, formation energy -0.993 eV/atom